Crystal structure (calculated, ±4 kJ/mol per atom)

ThV2O7
Space group Pnnm (No. 58), 80 atoms in the conventional cell
Cell: a = 7.077 Å, b = 7.169 Å, c = 23.207 Å
Th ×8 at 0.6326 0.7411 0.6433; neighbours 8 O at 2.29–2.60 Å
V ×4 at 0.1218 0.3149 0.0000; neighbours 5 O at 1.66–1.91 Å
V ×8 at 0.8187 0.2413 0.3138; neighbours 4 O at 1.66–1.76 Å
V ×4 at 0.1307 0.1779 0.5000; neighbours 5 O at 1.65–2.09 Å
O ×8 at 0.6732 0.0634 0.6584; neighbours 1 V at 1.76 Å, 2 Th at 2.36–2.60 Å
O ×8 at 0.1736 0.0721 0.1652; neighbours 1 V at 1.75 Å, 2 Th at 2.32–2.53 Å
O ×8 at 0.0351 0.2427 0.6586; neighbours 1 V at 1.66 Å, 1 Th at 2.38 Å
O ×8 at 0.9219 0.8054 0.0595; neighbours 1 V at 1.66 Å, 1 Th at 2.47 Å
O ×8 at 0.8306 0.6930 0.4422; neighbours 1 V at 1.65 Å, 1 Th at 2.45 Å
O ×4 at 0.8772 0.1141 0.5000; neighbours 3 V at 1.85–2.09 Å
O ×8 at 0.1584 0.7626 0.2416; neighbours 1 V at 1.69 Å, 1 Th at 2.29 Å
O ×4 at 0.8730 0.4188 0.0000; neighbours 3 V at 1.85–1.91 Å
Volume 147.2 Å³ per formula unit, formation energy -2770 kJ/mol

Crystal structures (±5 kJ/mol per atom)

NaBaH6P3O12
Space group P-1 (No. 2), 46 atoms in the conventional cell
Cell: a = 6.976 Å, b = 8.939 Å, c = 9.908 Å, α = 63.29 °, β = 84.08 °, γ = 75.25 °
Ba ×2 at 0.0465 0.2403 0.8042; neighbours 9 O at 2.68–2.92 Å
Na ×2 at 0.7894 0.6311 0.8702; neighbours 7 O at 2.33–2.66 Å
P ×2 at 0.1465 0.6959 0.5830; neighbours 4 O at 1.47–1.62 Å
P ×2 at 0.2096 0.7761 0.8227; neighbours 4 O at 1.48–1.61 Å
P ×2 at 0.4560 0.4734 0.8020; neighbours 4 O at 1.47–1.62 Å
H ×2 at 0.5126 0.9693 0.7205; neighbours 1 O at 0.97 Å
H ×2 at 0.7083 0.0261 0.6487; neighbours 1 O at 0.97 Å
H ×2 at 0.7231 0.9891 0.8610; neighbours 1 O at 0.98 Å
H ×2 at 0.3326 0.9065 0.0433; neighbours 1 O at 0.96 Å
H ×2 at 0.2180 0.3290 0.4698; neighbours 1 O at 0.97 Å
H ×2 at 0.4030 0.3535 0.5207; neighbours 1 O at 0.96 Å
O ×2 at 0.1485 0.8255 0.6533; neighbours 2 P at 1.60 Å
O ×2 at 0.9946 0.5956 0.6622; neighbours 1 P at 1.49 Å, 1 Na at 2.48 Å, 1 Ba at 2.78 Å
O ×2 at 0.8579 0.2087 0.5831; neighbours 1 P at 1.47 Å, 1 Ba at 2.82 Å
O ×2 at 0.4142 0.6330 0.8450; neighbours 2 P at 1.61 Å, 1 Na at 2.65 Å
O ×2 at 0.0635 0.6925 0.9325; neighbours 1 P at 1.49 Å, 2 Na at 2.33–2.66 Å, 1 Ba at 2.92 Å
O ×2 at 0.2608 0.9279 0.8197; neighbours 1 P at 1.48 Å, 1 Ba at 2.76 Å
O ×2 at 0.3657 0.5705 0.6322; neighbours 2 P at 1.61 Å
O ×2 at 0.3407 0.3459 0.8999; neighbours 1 P at 1.48 Å, 1 Na at 2.44 Å, 1 Ba at 2.86 Å
O ×2 at 0.6733 0.4231 0.7928; neighbours 1 P at 1.47 Å, 1 Na at 2.62 Å, 1 Ba at 2.68 Å
O ×2 at 0.6563 0.9333 0.7272; neighbours 2 H at 0.97 Å, 1 Na at 2.39 Å
O ×2 at 0.7761 0.0217 0.9290; neighbours 2 H at 0.96 Å, 2 Ba at 2.76–2.85 Å
O ×2 at 0.2991 0.2922 0.5584; neighbours 2 H at 0.96 Å, 1 Ba at 2.79 Å
Volume 266.9 Å³ per formula unit, formation energy -4674 kJ/mol

---

Y
Space group P6_3/mmc (No. 194), 2 atoms in the conventional cell
Cell: a = 3.644 Å, c = 5.676 Å
Y ×2 at 0.3333 0.6667 0.2500; neighbours 12 Y at 3.53–3.64 Å
Volume 32.6 Å³ per formula unit, formation energy 0 kJ/mol